## Crystal structures (computed, from a machine-learned potential, ±1.2 kcal/mol per atom)

### Fe2O3F
Space group Amm2 (No. 38), 12 atoms in the conventional cell
Cell: a = 2.877 Å, b = 6.358 Å, c = 6.764 Å
Fe ×2 at 0.5000 0.5000 0.4804; neighbours 4 O at 1.87–1.99 Å, 2 F at 2.03 Å
Fe ×2 at 0.0000 0.5000 0.0200; neighbours 5 O at 1.87–1.92 Å, 1 F at 2.22 Å
O ×2 at 0.0000 0.5000 0.3043; neighbours 3 Fe at 1.87–1.92 Å
O ×4 at 0.5000 0.3121 0.0016; neighbours 3 Fe at 1.87–1.99 Å
F ×2 at 0.0000 0.5000 0.6922; neighbours 3 Fe at 2.03–2.22 Å
Volume 61.9 Å³ per formula unit, formation energy -229 kcal/mol

### DyFeCu
Space group Imma (No. 74), 12 atoms in the conventional cell
Cell: a = 5.071 Å, b = 5.215 Å, c = 7.470 Å
Dy ×4 at 0.5000 0.2500 0.1205; neighbours 6 Cu at 2.99–3.12 Å, 6 Fe at 3.04 Å, 4 Dy at 3.17–3.19 Å
Fe ×4 at 0.7500 0.7500 0.2500; neighbours 2 Fe at 2.54 Å, 4 Cu at 2.61 Å, 6 Dy at 3.04 Å
Cu ×4 at 0.0000 0.5000 0.0000; neighbours 4 Fe at 2.61 Å, 2 Cu at 2.61 Å, 6 Dy at 2.99–3.12 Å
Volume 49.4 Å³ per formula unit, formation energy -4 kcal/mol

### Ce2HgSn
Space group Fm-3m (No. 225), 16 atoms in the conventional cell
Cell: a = 7.673 Å
Ce ×8 at 0.2500 0.2500 0.2500; neighbours 4 Hg at 3.32 Å, 4 Sn at 3.32 Å, 6 Ce at 3.84 Å
Sn ×4 at 0.5000 0.0000 0.0000; neighbours 8 Ce at 3.32 Å
Hg ×4 at 0.5000 0.0000 0.5000; neighbours 8 Ce at 3.32 Å
Volume 112.9 Å³ per formula unit, formation energy -65 kcal/mol
Same arrangement of atoms: LiEu2Hg, Y2RhAu, La2AgIn, Pm2NiGe